# Crystal structure (computed, ±1.2 kcal/mol per atom)

Ba2CdSn
Space group Fm-3m (No. 225), 16 atoms in the conventional cell
Cell: a = 8.355 Å
Ba ×8 at 0.2500 0.7500 0.2500
Cd ×4 at 0.5000 0.0000 0.0000
Sn ×4 at 0.5000 0.5000 0.0000
Volume 145.8 Å³ per formula unit, formation energy -55 kcal/mol

# Crystal structure (±0.7 kcal/mol per atom)

### MgTbS3
Space group C2/m (No. 12), 20 atoms in the conventional cell
Cell: a = 7.718 Å, b = 11.328 Å, c = 6.662 Å, β = 119.35 °
Tb ×4 at 0.7810 0.0000 0.2495; neighbours 6 S at 2.67–2.91 Å
Mg ×4 at 0.5000 0.8386 0.5000; neighbours 6 S at 2.50–2.91 Å
S ×8 at 0.5759 0.6519 0.3470; neighbours 2 Mg at 2.54–2.91 Å, 2 Tb at 2.67–2.91 Å
S ×4 at 0.5820 0.0000 0.7888; neighbours 2 Mg at 2.50 Å, 2 Tb at 2.68 Å
Volume 126.9 Å³ per formula unit, formation energy -166 kcal/mol